## Relaxed crystal structures (calculated, ±0.05 eV per atom)

### CuInMo2O8
Space group C2/c (No. 15), 48 atoms in the conventional cell
Cell: a = 9.536 Å, b = 11.527 Å, c = 4.938 Å, β = 90.97 °
In ×4 at 0.5000 0.3445 0.7500; neighbours 6 O at 2.08–2.25 Å
Cu ×4 at 0.5000 0.8442 0.7500; neighbours 6 O at 2.06–2.33 Å
Mo ×8 at 0.7410 0.9084 0.2532; neighbours 6 O at 1.78–2.17 Å
O ×8 at 0.3716 0.3147 0.3971; neighbours 1 Mo at 1.79 Å, 1 In at 2.14 Å, 1 Cu at 2.33 Å
O ×8 at 0.3804 0.8102 0.4006; neighbours 1 Mo at 1.78 Å, 1 Cu at 2.09 Å, 1 In at 2.25 Å
O ×8 at 0.8549 0.9491 0.9428; neighbours 2 Mo at 1.95–2.17 Å, 1 In at 2.08 Å
O ×8 at 0.6406 0.0511 0.0554; neighbours 2 Mo at 1.85–2.13 Å, 1 Cu at 2.06 Å
Volume 135.7 Å³ per formula unit, formation energy -21.70 eV per formula unit

### ErIr3B2
Space group P6/mmm (No. 191), 6 atoms in the conventional cell
Cell: a = 5.415 Å, c = 3.101 Å
Er ×1 at 0.0000 0.0000 0.0000; neighbours 2 Er at 3.10 Å, 12 Ir at 3.12 Å, 6 B at 3.13 Å
B ×2 at 0.6667 0.3333 0.0000; neighbours 6 Ir at 2.20 Å, 3 Er at 3.13 Å
Ir ×3 at 0.0000 0.5000 0.5000; neighbours 4 B at 2.20 Å, 6 Ir at 2.71–3.10 Å, 4 Er at 3.12 Å
Volume 78.8 Å³ per formula unit, formation energy -3.96 eV per formula unit

### Sm4ZrFe33
Space group Cm (No. 8), 76 atoms in the conventional cell
Cell: a = 9.677 Å, b = 8.574 Å, c = 12.943 Å, β = 99.31 °
Sm ×2 at 0.6521 0.0000 0.6768; neighbours 18 Fe at 3.00–3.43 Å, 1 Zr at 3.21 Å, 1 Sm at 3.88 Å
Sm ×2 at 0.6576 0.0000 0.1685; neighbours 19 Fe at 3.02–3.28 Å, 4 Sm at 3.96–4.95 Å
Sm ×2 at 0.3424 0.0000 0.8330; neighbours 19 Fe at 3.03–3.29 Å, 2 Sm at 3.88–4.89 Å
Sm ×2 at 0.3395 0.0000 0.3263; neighbours 19 Fe at 2.94–3.30 Å, 3 Sm at 3.96–4.95 Å
Zr ×2 at 0.9080 0.0000 0.5465; neighbours 13 Fe at 2.48–2.87 Å, 1 Sm at 3.21 Å
Fe ×4 at 0.5947 0.2511 0.8314; neighbours 9 Fe at 2.44–2.66 Å, 3 Sm at 3.05–3.26 Å
Fe ×4 at 0.5908 0.2512 0.3270; neighbours 9 Fe at 2.46–2.63 Å, 3 Sm at 3.11–3.25 Å
Fe ×2 at 0.3401 0.0000 0.5789; neighbours 9 Fe at 2.44–2.65 Å, 3 Sm at 3.08–3.29 Å
Fe ×2 at 0.3429 0.0000 0.0769; neighbours 9 Fe at 2.47–2.66 Å, 3 Sm at 3.08–3.23 Å
Fe ×4 at 0.4093 0.7548 0.6746; neighbours 8 Fe at 2.48–2.63 Å, 1 Zr at 2.74 Å, 3 Sm at 3.08–3.32 Å
Fe ×4 at 0.4055 0.7487 0.1699; neighbours 9 Fe at 2.45–2.65 Å, 3 Sm at 3.09–3.26 Å
Fe ×2 at 0.6575 0.0000 0.9243; neighbours 9 Fe at 2.47–2.66 Å, 3 Sm at 3.09–3.19 Å
Fe ×2 at 0.6539 0.0000 0.4166; neighbours 8 Fe at 2.48–2.57 Å, 1 Zr at 2.75 Å, 3 Sm at 3.08–3.37 Å
Fe ×2 at 0.0061 0.0000 0.7558; neighbours 9 Fe at 2.44–2.58 Å, 1 Zr at 2.72 Å, 2 Sm at 3.25–3.41 Å
Fe ×2 at 0.9972 0.0000 0.2486; neighbours 10 Fe at 2.45–2.61 Å, 2 Sm at 3.28–3.30 Å
Fe ×4 at 0.2460 0.7570 0.4977; neighbours 9 Fe at 2.44–2.56 Å, 1 Zr at 2.72 Å, 2 Sm at 3.28–3.43 Å
Fe ×4 at 0.2504 0.7498 0.0005; neighbours 10 Fe at 2.44–2.62 Å, 2 Sm at 3.27 Å
Fe ×4 at 0.5003 0.8066 0.4993; neighbours 10 Fe at 2.44–3.32 Å, 1 Zr at 2.87 Å, 2 Sm at 3.01 Å
Fe ×4 at 0.5001 0.7889 0.0004; neighbours 10 Fe at 2.44–2.75 Å, 2 Sm at 3.04 Å
Fe ×4 at 0.8535 0.8536 0.8535; neighbours 11 Fe at 2.44–3.45 Å, 2 Sm at 3.03–3.04 Å
Fe ×4 at 0.3492 0.3485 0.3483; neighbours 10 Fe at 2.45–3.47 Å, 1 Zr at 2.85 Å, 2 Sm at 3.00–3.02 Å
Fe ×4 at 0.1533 0.8477 0.6521; neighbours 10 Fe at 2.44–3.45 Å, 1 Zr at 2.86 Å, 2 Sm at 3.00–3.03 Å
Fe ×4 at 0.6459 0.3540 0.1462; neighbours 11 Fe at 2.45–3.47 Å, 2 Sm at 3.02–3.05 Å
Fe ×2 at 0.9034 0.0000 0.0478; neighbours 13 Fe at 2.39–2.78 Å, 1 Sm at 3.05 Å
Fe ×2 at 0.0972 0.0000 0.9544; neighbours 13 Fe at 2.39–2.80 Å, 1 Sm at 3.05 Å
Fe ×2 at 0.1034 0.0000 0.4437; neighbours 1 Zr at 2.48 Å, 12 Fe at 2.53–2.96 Å, 1 Sm at 2.94 Å
Volume 529.9 Å³ per formula unit, formation energy 0.57 eV per formula unit

### EuCN2
Space group Pnma (No. 62), 16 atoms in the conventional cell
Cell: a = 12.328 Å, b = 3.936 Å, c = 5.373 Å
Eu ×4 at 0.3685 0.7500 0.3866; neighbours 6 N at 2.59–2.64 Å
C ×4 at 0.1224 0.7500 0.3856; neighbours 2 N at 1.23 Å
N ×4 at 0.0762 0.7500 0.1827; neighbours 1 C at 1.23 Å, 3 Eu at 2.59–2.62 Å
N ×4 at 0.1724 0.7500 0.5848; neighbours 1 C at 1.24 Å, 3 Eu at 2.60–2.64 Å
Volume 65.2 Å³ per formula unit, formation energy -3.46 eV per formula unit

### MgDy2Se4
Space group Fd-3m (No. 227), 56 atoms in the conventional cell, origin choice 2
Cell: a = 11.574 Å
Dy ×16 at 0.7500 0.0000 0.2500; neighbours 6 Se at 2.84 Å
Mg ×8 at 0.3750 0.8750 0.3750; neighbours 4 Se at 2.59 Å
Se ×32 at 0.7543 0.7543 0.2543; neighbours 1 Mg at 2.59 Å, 3 Dy at 2.84 Å
Volume 193.8 Å³ per formula unit, formation energy -13.80 eV per formula unit

### N2
Space group C2/m (No. 12), 4 atoms in the conventional cell
Cell: a = 6.637 Å, b = 2.138 Å, c = 3.465 Å, β = 119.32 °
N ×4 at 0.2300 0.0000 0.3781; neighbours 2 N at 1.31 Å
Volume 21.4 Å³ per formula unit, formation energy 2.78 eV per formula unit


## Relaxed crystal structures (±1.2 kcal/mol per atom)

### LiSbS2
Space group Pm (No. 6), 4 atoms in the conventional cell
Cell: a = 3.920 Å, b = 3.823 Å, c = 5.541 Å, β = 91.96 °
Li ×1; neighbours 6 S at 2.65–2.90 Å
Sb ×1; neighbours 3 S at 2.37–2.58 Å
S ×1; neighbours 2 Sb at 2.58 Å, 2 Li at 2.65–2.90 Å
S ×1; neighbours 1 Sb at 2.37 Å, 4 Li at 2.71–2.78 Å
Volume 83.0 Å³ per formula unit, formation energy -70 kcal/mol

---

### SnO
Space group P1 (No. 1), 80 atoms in the conventional cell
Cell: a = 11.645 Å, b = 11.724 Å, c = 12.141 Å, α = 98.80 °, β = 92.92 °, γ = 92.70 °
Sn: neighbours 1 to 6 O at 1.94–2.59 Å, 0 to 1 Sn at 2.79 Å
O: neighbours 2 to 4 Sn at 1.94–2.59 Å
Volume 40.8 Å³ per formula unit, formation energy -58 kcal/mol

---

### TbCoC
Space group P4/mmm (No. 123), 3 atoms in the conventional cell
Cell: a = 3.555 Å, c = 3.636 Å
Tb ×1; neighbours 4 C at 2.51 Å, 8 Co at 3.10 Å, 6 Tb at 3.56–3.64 Å
Co ×1; neighbours 2 C at 1.82 Å, 8 Tb at 3.10 Å
C ×1; neighbours 2 Co at 1.82 Å, 4 Tb at 2.51 Å
Volume 45.9 Å³ per formula unit, formation energy -21 kcal/mol
Same arrangement of atoms: HoCoC, DyCoC

---

### Ir2ZnIn
Space group I-4m2 (No. 119), 8 atoms in the conventional cell
Cell: a = 3.886 Å, c = 8.088 Å
Zn ×2; neighbours 8 Ir at 2.75–2.80 Å, 4 In at 2.80 Å
In ×2; neighbours 8 Ir at 2.75–2.80 Å, 4 Zn at 2.80 Å
Ir ×2; neighbours 4 In at 2.75 Å, 4 Ir at 2.80 Å, 4 Zn at 2.80 Å
Ir ×2; neighbours 4 Zn at 2.75 Å, 4 In at 2.80 Å, 4 Ir at 2.80 Å
Volume 61.1 Å³ per formula unit, formation energy 3 kcal/mol
Same arrangement of atoms: Pd2CuSb, AgAu2Cd, Pd2AgAu, Pd2AuBi

---

### LiCo2N3
Space group Cmc2_1 (No. 36), 24 atoms in the conventional cell
Cell: a = 9.372 Å, b = 5.327 Å, c = 4.919 Å
Li ×4; neighbours 4 N at 2.05–2.13 Å
Co ×8; neighbours 4 N at 1.74–1.82 Å
N ×8; neighbours 3 Co at 1.81 Å, 1 Li at 2.09 Å
N ×4; neighbours 2 Co at 1.74 Å, 2 Li at 2.05–2.13 Å
Volume 61.4 Å³ per formula unit, formation energy 35 kcal/mol

---

### Li3CrP2O8
Space group Pca2_1 (No. 29), 112 atoms in the conventional cell
Cell: a = 11.861 Å, b = 5.352 Å, c = 17.006 Å
Li ×4; neighbours 4 O at 1.90–1.99 Å
Li ×4; neighbours 5 O at 1.85–2.31 Å
Li ×4; neighbours 5 O at 1.86–2.33 Å
Li ×4; neighbours 5 O at 1.84–2.22 Å
Li ×4; neighbours 5 O at 1.85–2.34 Å
Li ×4; neighbours 4 O at 1.88–1.98 Å
Cr ×4; neighbours 6 O at 1.93–2.11 Å
Cr ×4; neighbours 6 O at 1.95–2.11 Å
P ×4; neighbours 4 O at 1.48–1.57 Å
P ×4; neighbours 4 O at 1.51–1.57 Å
P ×4; neighbours 4 O at 1.51–1.57 Å
P ×4; neighbours 4 O at 1.48–1.57 Å
O ×4; neighbours 1 P at 1.57 Å, 1 Cr at 1.98 Å, 2 Li at 1.99–2.04 Å
O ×4; neighbours 1 P at 1.57 Å, 2 Li at 1.97–2.00 Å, 1 Cr at 2.11 Å
O ×4; neighbours 1 P at 1.48 Å, 1 Li at 1.85 Å
O ×4; neighbours 1 P at 1.51 Å, 3 Li at 1.86–2.05 Å
O ×4; neighbours 1 P at 1.52 Å, 1 Cr at 2.00 Å, 1 Li at 2.02 Å
O ×4; neighbours 1 P at 1.52 Å, 1 Cr at 1.93 Å
O ×4; neighbours 1 P at 1.56 Å, 1 Cr at 2.08 Å, 2 Li at 2.15–2.33 Å
O ×4; neighbours 1 P at 1.57 Å, 2 Li at 1.99–2.31 Å, 1 Cr at 2.02 Å
O ×4; neighbours 1 P at 1.57 Å, 2 Li at 1.98–2.34 Å, 1 Cr at 2.03 Å
O ×4; neighbours 1 P at 1.56 Å, 1 Cr at 2.07 Å, 2 Li at 2.14–2.22 Å
O ×4; neighbours 1 P at 1.54 Å, 1 Cr at 1.96 Å, 1 Li at 2.07 Å
O ×4; neighbours 1 P at 1.55 Å, 1 Cr at 2.01 Å, 2 Li at 2.07–2.24 Å
O ×4; neighbours 1 P at 1.51 Å, 3 Li at 1.84–2.03 Å
O ×4; neighbours 1 P at 1.57 Å, 2 Li at 1.97–2.00 Å, 1 Cr at 2.11 Å
O ×4; neighbours 1 P at 1.57 Å, 1 Cr at 1.95 Å, 2 Li at 1.98–2.08 Å
O ×4; neighbours 1 P at 1.48 Å, 1 Li at 1.85 Å
Volume 135.0 Å³ per formula unit, formation energy -820 kcal/mol

---

### Cs2MgSi5O12
Space group Pbca (No. 61), 160 atoms in the conventional cell
Cell: a = 13.520 Å, b = 13.572 Å, c = 13.780 Å
Cs ×8; neighbours 13 O at 3.03–4.01 Å
Cs ×8; neighbours 13 O at 3.16–4.00 Å
Mg ×8; neighbours 4 O at 1.91 Å
Si ×8; neighbours 4 O at 1.61 Å
Si ×8; neighbours 4 O at 1.57–1.64 Å
Si ×8; neighbours 4 O at 1.57–1.65 Å
Si ×8; neighbours 4 O at 1.57–1.64 Å
Si ×8; neighbours 4 O at 1.57–1.64 Å
O ×8; neighbours 2 Si at 1.61–1.64 Å, 2 Cs at 3.46–4.01 Å
O ×8; neighbours 2 Si at 1.63 Å, 3 Cs at 3.56–4.00 Å
O ×8; neighbours 2 Si at 1.62–1.65 Å, 2 Cs at 3.35–3.80 Å
O ×8; neighbours 1 Si at 1.57 Å, 1 Mg at 1.93 Å, 2 Cs at 3.16–3.49 Å
O ×8; neighbours 2 Si at 1.61–1.64 Å, 2 Cs at 3.22–3.77 Å
O ×8; neighbours 2 Si at 1.62 Å, 2 Cs at 3.51–3.83 Å
O ×8; neighbours 1 Si at 1.57 Å, 1 Mg at 1.92 Å, 3 Cs at 3.25–3.80 Å
O ×8; neighbours 2 Si at 1.63 Å, 2 Cs at 3.09–3.58 Å
O ×8; neighbours 1 Si at 1.57 Å, 1 Mg at 1.93 Å, 2 Cs at 3.17–3.31 Å
O ×8; neighbours 2 Si at 1.61–1.64 Å, 2 Cs at 3.33–3.62 Å
O ×8; neighbours 1 Si at 1.57 Å, 1 Mg at 1.91 Å, 2 Cs at 3.03–3.54 Å
O ×8; neighbours 2 Si at 1.63 Å, 2 Cs at 3.08–3.78 Å
Volume 316.1 Å³ per formula unit, formation energy -1429 kcal/mol

---

### ZrS2O8
Space group Pnma (No. 62), 44 atoms in the conventional cell
Cell: a = 8.574 Å, b = 5.429 Å, c = 10.866 Å
Zr ×4; neighbours 7 O at 2.05–2.22 Å
S ×4; neighbours 4 O at 1.42–1.48 Å
S ×4; neighbours 4 O at 1.46 Å
O ×4; neighbours 1 S at 1.47 Å, 1 Zr at 2.12 Å
O ×4; neighbours 1 S at 1.42 Å
O ×8; neighbours 1 S at 1.46 Å, 1 Zr at 2.15 Å
O ×8; neighbours 1 S at 1.48 Å, 1 Zr at 2.05 Å
O ×4; neighbours 1 S at 1.47 Å, 1 Zr at 2.22 Å
O ×4; neighbours 1 S at 1.47 Å, 1 Zr at 2.13 Å
Volume 126.4 Å³ per formula unit, formation energy -542 kcal/mol